Mixtures of solids and their lowest-energy products at 0 K (computed)

3 ReSe2 + 4 Er = 3 Re + 2 Er2Se3   -17.58 ± 0.5 eV
PbF2 + CaF2: no products of lower energy found
2 In2O3 + 3 Zr = 4 In + 3 ZrO2   -14.95 ± 0.3 eV
ReS2 + B2S3: no products of lower energy found
LaI3 + DyI3: no products of lower energy found
FeBr2 + Ca = Fe + CaBr2   -4.54 ± 0.08 eV
SiBr4 + PrBr3: no products of lower energy found
Na2Te + La2Te3: no products of lower energy found


3 PuSe2 + 2 Ga ⟶ 2 GaSe + Pu3Se4
Formation energies (kcal/mol): PuSe2 -117; Ga 0; GaSe -33; Pu3Se4 -325.
ΔE = 2×(-33) + 1×(-325) − 3×(-117) − 2×(0) = -40 ± 10 kcal/mol

Sc2Se3 + Lu2Se3: no products of lower energy found

Ce2S3 + Na2S ⟶ 2 NaCeS2
Formation energies (kcal/mol): Ce2S3 -284; Na2S -89; NaCeS2 -194.
ΔE = 2×(-194) − 1×(-284) − 1×(-89) = -15 ± 4 kcal/mol

2 PtTe + Ag2Te ⟶ 2 Ag + Pt2Te3
Formation energies (kcal/mol): PtTe -14; Ag2Te -8; Ag 0; Pt2Te3 -42.
ΔE = 2×(0) + 1×(-42) − 2×(-14) − 1×(-8) = -6 ± 6 kcal/mol

Tb2S3 + PdS2 ⟶ PdS + 2 TbS2
Formation energies (kcal/mol): Tb2S3 -276.30; PdS2 -22.53; PdS -20.32; TbS2 -140.02.
ΔE = 1×(-20.32) + 2×(-140.02) − 1×(-276.30) − 1×(-22.53) ≈ -2 ± 4 kcal/mol

PtS2 + Tb2S3: no products of lower energy found

RhBr3 + SbBr3: no products of lower energy found

2 ReF7 + 7 Sn ⟶ 2 Re + 7 SnF2
Formation energies (kcal/mol): ReF7 -355; Sn 0; Re 0; SnF2 -163.
ΔE = 2×(0) + 7×(-163) − 2×(-355) − 7×(0) = -431 ± 10 kcal/mol